Relaxed crystal structures (calculated, ±0.05 eV/atom)

### CsLa3O5
Space group Pnma (No. 62), 36 atoms in the conventional cell
Cell: a = 10.655 Å, b = 3.746 Å, c = 18.791 Å
Cs ×4 at 0.5367 0.7500 0.6339
La ×4 at 0.6077 0.7500 0.1579
La ×4 at 0.6600 0.2500 0.9855
La ×4 at 0.6946 0.7500 0.8149
O ×4 at 0.5245 0.7500 0.9205
O ×4 at 0.5736 0.2500 0.7740
O ×4 at 0.6943 0.2500 0.2091
O ×4 at 0.7291 0.7500 0.0495
O ×4 at 0.7187 0.7500 0.3831
Volume 187.5 Å³ per formula unit, formation energy −3.264 eV/atom

---

### Mn2SnS4
Space group Cmmm (No. 65), 14 atoms in the conventional cell
Cell: a = 7.377 Å, b = 10.419 Å, c = 3.650 Å
Mn ×4 at 0.2500 0.2500 0.0000
Sn ×2 at 0.5000 0.0000 0.5000
S ×4 at 0.0000 0.2572 0.5000
S ×4 at 0.7419 0.0000 0.0000
Volume 140.3 Å³ per formula unit, formation energy −0.883 eV/atom

---

### LiBi3Br2O4
Space group Amm2 (No. 38), 20 atoms in the conventional cell
Cell: a = 5.457 Å, b = 5.462 Å, c = 12.359 Å
Li ×2 at 0.0000 0.0000 0.3057
Bi ×2 at 0.5000 0.5000 0.3466
Bi ×2 at 0.5000 0.0000 0.1634
Bi ×2 at 0.0000 0.5000 0.1609
Br ×2 at 0.5000 0.5000 0.0020
Br ×2 at 0.0000 0.0000 0.0085
O ×8 at 0.7470 0.2536 0.2533
Volume 184.2 Å³ per formula unit, formation energy −1.360 eV/atom

---

### MgTiP2O7
Space group P-1 (No. 2), 22 atoms in the conventional cell
Cell: a = 6.302 Å, b = 6.581 Å, c = 6.642 Å, α = 91.35 °, β = 118.23 °, γ = 98.25 °
Mg ×2 at 0.4323 0.1515 0.1442
Ti ×2 at 0.8838 0.3228 0.7496
P ×2 at 0.9994 0.8348 0.7541
P ×2 at 0.3400 0.3746 0.7015
O ×2 at 0.0764 0.2447 0.5038
O ×2 at 0.8266 0.9767 0.7503
O ×2 at 0.6468 0.4083 0.3725
O ×2 at 0.7114 0.6418 0.0973
O ×2 at 0.7358 0.0619 0.1462
O ×2 at 0.0333 0.3515 0.1295
O ×2 at 0.4677 0.7411 0.2840
Volume 119.4 Å³ per formula unit, formation energy −2.708 eV/atom

---

### Mg6LaZn
Space group Amm2 (No. 38), 16 atoms in the conventional cell
Cell: a = 4.873 Å, b = 6.050 Å, c = 13.290 Å
La ×2 at 0.0000 0.0000 0.7006
Mg ×4 at 0.0000 0.2566 0.9377
Mg ×4 at 0.5000 0.7495 0.5751
Mg ×2 at 0.5000 0.5000 0.7867
Mg ×2 at 0.5000 0.0000 0.8643
Zn ×2 at 0.0000 0.5000 0.6204
Volume 195.9 Å³ per formula unit, formation energy −0.026 eV/atom

---

### Pb8MnFe2F24
Space group P2_1/c (No. 14), 70 atoms in the conventional cell
Cell: a = 9.335 Å, b = 5.589 Å, c = 20.007 Å, β = 104.74 °
Mn ×2 at 0.5000 0.5000 0.0000
Fe ×4 at 0.2477 0.4989 0.5465
Pb ×4 at 0.0589 0.4955 0.9119
Pb ×4 at 0.6743 0.4712 0.6313
Pb ×4 at 0.5968 0.5011 0.8211
Pb ×4 at 0.1415 0.4729 0.7249
F ×4 at 0.3733 0.2418 0.7728
F ×4 at 0.3698 0.7464 0.7720
F ×4 at 0.1088 0.2509 0.8193
F ×4 at 0.1116 0.7621 0.8164
F ×4 at 0.8571 0.5591 0.8208
F ×4 at 0.3633 0.4301 0.6399
F ×4 at 0.1322 0.2124 0.5435
F ×4 at 0.1582 0.9300 0.9511
F ×4 at 0.3598 0.5587 0.9039
F ×4 at 0.3711 0.7844 0.5494
F ×4 at 0.8794 0.1820 0.9121
F ×4 at 0.3923 0.3152 0.5135
Volume 504.7 Å³ per formula unit, formation energy −2.468 eV/atom

---

### Ce4Co3B6
Space group R-3m (No. 166), 39 atoms in the conventional cell
Cell: a = 5.274 Å, c = 22.628 Å
Ce ×6 at 0.6667 0.3333 0.0748
Ce ×6 at 0.3333 0.6667 0.2588
Co ×3 at 0.6667 0.3333 0.3333
Co ×6 at 0.6667 0.3333 0.2200
B ×18 at 0.6653 0.6667 0.1667
Volume 181.7 Å³ per formula unit, formation energy −0.404 eV/atom

---

### Li4Ni3Mn3Fe2O16
Space group P1 (No. 1), 28 atoms in the conventional cell
Cell: a = 5.649 Å, b = 5.671 Å, c = 9.332 Å, α = 90.30 °, β = 90.15 °, γ = 119.53 °
Li ×1 at 0.3356 0.6738 0.8886
Li ×1 at 0.0030 0.9999 0.9970
Li ×1 at 0.0021 0.9931 0.4975
Li ×1 at 0.6679 0.3314 0.3935
Mn ×1 at 0.1713 0.3416 0.2153
Mn ×1 at 0.6616 0.8341 0.2159
Mn ×1 at 0.8284 0.1669 0.7144
Fe ×1 at 0.3211 0.6562 0.4964
Fe ×1 at 0.6624 0.3393 0.9938
Ni ×1 at 0.1678 0.8308 0.2143
Ni ×1 at 0.3384 0.1690 0.7158
Ni ×1 at 0.8297 0.6596 0.7134
O ×1 at 0.1593 0.3145 0.6048
O ×1 at 0.4893 0.5208 0.3317
O ×1 at 0.3332 0.6673 0.1081
O ×1 at 0.0037 0.0039 0.3102
O ×1 at 0.9816 0.9863 0.8115
O ×1 at 0.6774 0.8367 0.6014
O ×1 at 0.0340 0.4984 0.3410
O ×1 at 0.4794 0.9620 0.3346
O ×1 at 0.8373 0.1627 0.1038
O ×1 at 0.1570 0.8322 0.6048
O ×1 at 0.5188 0.0394 0.8326
O ×1 at 0.9645 0.4830 0.8319
O ×1 at 0.6821 0.3413 0.6054
O ×1 at 0.3281 0.1825 0.0964
O ×1 at 0.5238 0.4893 0.8306
O ×1 at 0.8410 0.6838 0.1029
Volume 260.1 Å³ per formula unit, formation energy −1.711 eV/atom